Relaxed crystal structures (computed, ±0.05 eV per atom)

### Li2ZnGe3
Space group P3m1 (No. 156), 6 atoms in the conventional cell
Cell: a = 4.161 Å, c = 6.770 Å
Li ×1 at 0.0000 0.0000 0.7037
Li ×1 at 0.0000 0.0000 0.2910
Zn ×1 at 0.6667 0.3333 0.5426
Ge ×1 at 0.3333 0.6667 0.4578
Ge ×1 at 0.3333 0.6667 0.0746
Ge ×1 at 0.6667 0.3333 0.9302
Volume 101.5 Å³ per formula unit, formation energy -1.19 eV per formula unit

---

### Ba6Bi6O17
Space group P1 (No. 1), 29 atoms in the conventional cell
Cell: a = 6.238 Å, b = 8.424 Å, c = 10.714 Å, α = 112.98 °, β = 106.78 °, γ = 90.22 °
Ba ×1 at 0.0177 0.5057 0.9988
Ba ×1 at 0.3071 0.8172 0.6369
Ba ×1 at 0.6681 0.6602 0.3216
Ba ×1 at 0.0352 0.0048 0.0016
Ba ×1 at 0.3424 0.3374 0.6753
Ba ×1 at 0.6719 0.1807 0.3631
Bi ×1 at 0.5222 0.7551 0.9991
Bi ×1 at 0.1639 0.9150 0.3254
Bi ×1 at 0.5273 0.2574 0.9993
Bi ×1 at 0.1613 0.4098 0.3247
Bi ×1 at 0.8358 0.5907 0.6744
Bi ×1 at 0.8340 0.0851 0.6757
O ×1 at 0.8481 0.7815 0.1615
O ×1 at 0.3481 0.8683 0.1730
O ×1 at 0.2469 0.6582 0.3381
O ×1 at 0.4495 0.5046 0.0016
O ×1 at 0.7591 0.8740 0.7196
O ×1 at 0.8528 0.3855 0.1567
O ×1 at 0.3392 0.3053 0.1749
O ×1 at 0.9843 0.5140 0.4693
O ×1 at 0.4550 0.4449 0.4923
O ×1 at 0.6794 0.6153 0.8346
O ×1 at 0.1718 0.6946 0.8297
O ×1 at 0.0481 0.1565 0.2867
O ×1 at 0.9048 0.3195 0.6596
O ×1 at 0.9600 0.9505 0.5085
O ×1 at 0.6918 0.2326 0.8414
O ×1 at 0.1618 0.1325 0.8260
O ×1 at 0.5124 0.0432 0.5305
Volume 491.9 Å³ per formula unit, formation energy -57.97 eV per formula unit

---

### Yb2Mo4O15
Space group P2_1/c (No. 14), 42 atoms in the conventional cell
Cell: a = 6.720 Å, b = 9.497 Å, c = 10.432 Å, β = 105.36 °
Yb ×4 at 0.7876 0.5218 0.2239
Mo ×4 at 0.0804 0.7439 0.0108
Mo ×4 at 0.6193 0.9025 0.1573
O ×4 at 0.6101 0.7196 0.1469
O ×4 at 0.9765 0.6247 0.1033
O ×4 at 0.7782 0.3462 0.0828
O ×2 at 0.5000 0.0000 0.0000
O ×4 at 0.8784 0.6655 0.3995
O ×4 at 0.5547 0.9701 0.2969
O ×4 at 0.8802 0.9416 0.1833
O ×4 at 0.2474 0.8656 0.1187
Volume 321.0 Å³ per formula unit, formation energy -51.22 eV per formula unit

---

### Y2S3
Space group P2_1/m (No. 11), 30 atoms in the conventional cell
Cell: a = 10.137 Å, b = 4.002 Å, c = 17.499 Å, β = 98.67 °
Y ×2 at 0.1893 0.7500 0.5209
Y ×2 at 0.1244 0.7500 0.9299
Y ×2 at 0.8299 0.7500 0.2815
Y ×2 at 0.1873 0.7500 0.2205
Y ×2 at 0.4866 0.7500 0.8988
Y ×2 at 0.5493 0.7500 0.6149
S ×2 at 0.0525 0.7500 0.0752
S ×2 at 0.2679 0.7500 0.3732
S ×2 at 0.6151 0.7500 0.4667
S ×2 at 0.6372 0.7500 0.7817
S ×2 at 0.0074 0.7500 0.7682
S ×2 at 0.7106 0.7500 0.1308
S ×2 at 0.9518 0.7500 0.4241
S ×2 at 0.3198 0.7500 0.6825
S ×2 at 0.3670 0.7500 0.0315
Volume 117.0 Å³ per formula unit, formation energy -12.13 eV per formula unit

Relaxed crystal structures (±4 kJ/mol per atom)

### ErAsSe
Space group Pnma (No. 62), 12 atoms in the conventional cell
Cell: a = 17.068 Å, b = 3.858 Å, c = 3.886 Å
Er ×4 at 0.8610 0.2500 0.7332
As ×4 at 0.5013 0.7500 0.7172
Se ×4 at 0.6874 0.2500 0.7355
Volume 64.0 Å³ per formula unit, formation energy -483 kJ/mol

---

### Np2SO10
Space group P-1 (No. 2), 52 atoms in the conventional cell
Cell: a = 5.332 Å, b = 11.452 Å, c = 12.910 Å, α = 81.85 °, β = 88.71 °, γ = 81.30 °
Np ×2 at 0.6581 0.6521 0.4107
Np ×2 at 0.9451 0.3649 0.0746
Np ×2 at 0.0601 0.9300 0.3655
Np ×2 at 0.5364 0.0731 0.1480
S ×2 at 0.8306 0.7659 0.1563
S ×2 at 0.1942 0.2717 0.3330
O ×2 at 0.5713 0.7980 0.0959
O ×2 at 0.0027 0.1921 0.3955
O ×2 at 0.0392 0.7437 0.0862
O ×2 at 0.3135 0.3329 0.4042
O ×2 at 0.7783 0.6638 0.2288
O ×2 at 0.0118 0.3478 0.2623
O ×2 at 0.8492 0.8716 0.2070
O ×2 at 0.3808 0.1934 0.2829
O ×2 at 0.8612 0.5086 0.4137
O ×2 at 0.0828 0.5136 0.0812
O ×2 at 0.8605 0.9136 0.5403
O ×2 at 0.4108 0.0878 0.9681
O ×2 at 0.9078 0.7449 0.4081
O ×2 at 0.2541 0.2763 0.0803
O ×2 at 0.3797 0.5870 0.4046
O ×2 at 0.6258 0.4244 0.0902
O ×2 at 0.7626 0.0237 0.3289
O ×2 at 0.2762 0.9948 0.2022
O ×2 at 0.3709 0.8337 0.3981
O ×2 at 0.7880 0.1632 0.1094
Volume 192.8 Å³ per formula unit, formation energy -2594 kJ/mol

---

### LiCuS
Space group C2/c (No. 15), 24 atoms in the conventional cell
Cell: a = 4.822 Å, b = 6.625 Å, c = 13.045 Å, β = 90.81 °
Li ×8 at 0.7679 0.9151 0.0745
Cu ×4 at 0.5000 0.0428 0.2500
Cu ×4 at 0.5000 0.6243 0.2500
S ×8 at 0.2442 0.0583 0.1129
Volume 52.1 Å³ per formula unit, formation energy -240 kJ/mol

---

### NaCu2O2
Space group P4_2/nmc (No. 137), 40 atoms in the conventional cell, origin choice 2
Cell: a = 5.981 Å, c = 12.979 Å
Na ×8 at 0.5094 0.7500 0.8275
Cu ×8 at 0.5023 0.2500 0.8559
Cu ×8 at 0.5021 0.2500 0.4952
O ×8 at 0.5320 0.7500 0.6465
O ×8 at 0.5334 0.2500 0.6365
Volume 58.0 Å³ per formula unit, formation energy -509 kJ/mol

---

### NiCrPO5
Space group C2/c (No. 15), 32 atoms in the conventional cell
Cell: a = 7.472 Å, b = 7.485 Å, c = 7.074 Å, β = 121.76 °
Cr ×4 at 0.7500 0.7500 0.5000
Ni ×4 at 0.0000 0.0000 0.0000
P ×4 at 0.5000 0.8772 0.7500
O ×4 at 0.5000 0.6381 0.2500
O ×8 at 0.9328 0.7454 0.3745
O ×8 at 0.6879 0.9975 0.9009
Volume 84.1 Å³ per formula unit, formation energy -1715 kJ/mol

---

### Li4Cu3Ni2Sb3O16
Space group Cm (No. 8), 56 atoms in the conventional cell
Cell: a = 10.322 Å, b = 5.948 Å, c = 9.326 Å, β = 91.54 °
Li ×2 at 0.1644 0.5000 0.1043
Li ×2 at 0.0131 0.0000 0.9969
Li ×2 at 0.1009 0.0000 0.5283
Li ×2 at 0.3390 0.0000 0.6319
Cu ×4 at 0.0830 0.7442 0.7855
Cu ×2 at 0.1593 0.0000 0.2689
Ni ×2 at 0.1524 0.5000 0.5120
Ni ×2 at 0.3270 0.0000 0.0082
Sb ×2 at 0.3294 0.5000 0.7805
Sb ×4 at 0.4070 0.2492 0.2923
O ×4 at 0.0743 0.7626 0.3920
O ×2 at 0.0179 0.5000 0.6619
O ×2 at 0.1685 0.5000 0.8945
O ×2 at 0.4991 0.5000 0.6845
O ×2 at 0.4696 0.5000 0.1757
O ×4 at 0.2372 0.7270 0.6578
O ×2 at 0.1682 0.0000 0.8986
O ×2 at 0.3267 0.5000 0.3997
O ×4 at 0.2556 0.2218 0.1604
O ×2 at 0.3434 0.0000 0.4129
O ×4 at 0.4175 0.2598 0.8971
O ×2 at 0.4744 0.0000 0.1628
Volume 286.2 Å³ per formula unit, formation energy -3845 kJ/mol

---

### SrNi4DyO12
Space group Pm (No. 6), 18 atoms in the conventional cell
Cell: a = 5.194 Å, b = 7.197 Å, c = 5.209 Å, β = 93.48 °
Sr ×1 at 0.9936 0.5000 0.0022
Dy ×1 at 0.5002 0.0000 0.4879
Ni ×2 at 0.0093 0.2551 0.4931
Ni ×2 at 0.5012 0.2507 0.0119
O ×2 at 0.2211 0.2055 0.2198
O ×2 at 0.7487 0.2337 0.7535
O ×2 at 0.7044 0.3125 0.3024
O ×2 at 0.2656 0.8150 0.7380
O ×1 at 0.1114 0.5000 0.5275
O ×1 at 0.9324 0.0000 0.4590
O ×1 at 0.4604 0.5000 0.9207
O ×1 at 0.6014 0.0000 0.0653
Volume 194.4 Å³ per formula unit, formation energy -1817 kJ/mol

---

### K3CoC6O14
Space group P1 (No. 1), 144 atoms in the conventional cell
Cell: a = 11.052 Å, b = 11.074 Å, c = 19.807 Å, α = 89.79 °, β = 89.89 °, γ = 60.19 °
K: neighbours 7 to 8 O at 2.58–3.49 Å
Co: neighbours 6 O at 1.88–1.90 Å
C: neighbours 2 O at 1.22–1.29 Å, 1 C at 1.55 Å
O: neighbours 0 to 1 C at 1.22–1.29 Å, 0 to 1 Co at 1.88–1.90 Å, 1 to 3 K at 2.58–3.49 Å
Volume 350.6 Å³ per formula unit, formation energy -2772 kJ/mol